Relaxed crystal structures (computed, ±5 kJ/mol per atom)

Li2MnFeV4O12
Space group C2 (No. 5), 40 atoms in the conventional cell
Cell: a = 10.725 Å, b = 8.434 Å, c = 5.597 Å, β = 112.45 °
Li ×2 at 0.0000 0.7200 0.5000
Li ×2 at 0.0000 0.2909 0.0000
Mn ×2 at 0.0000 0.0972 0.5000
V ×4 at 0.7760 0.6141 0.9531
V ×4 at 0.7762 0.4009 0.4831
Fe ×2 at 0.0000 0.9350 0.0000
O ×4 at 0.0996 0.1154 0.9079
O ×4 at 0.8760 0.7701 0.0629
O ×4 at 0.6050 0.4045 0.4004
O ×4 at 0.8542 0.4484 0.8095
O ×4 at 0.8357 0.5176 0.2998
O ×4 at 0.8106 0.2073 0.4326
Volume 234.0 Å³ per formula unit, formation energy -4453 kJ/mol

---

KScH4C4O10
Space group P6_222 (No. 180), 60 atoms in the conventional cell
Cell: a = 8.786 Å, c = 11.501 Å
K ×3 at 0.0000 0.0000 0.3333
Sc ×3 at 0.5000 0.5000 0.3333
H ×12 at 0.0985 0.7548 0.1498
C ×6 at 0.4158 0.2079 0.1667
C ×6 at 0.3082 0.6918 0.8333
O ×12 at 0.7601 0.4475 0.7754
O ×6 at 0.7716 0.7716 0.8333
O ×12 at 0.6579 0.9211 0.1001
Volume 256.3 Å³ per formula unit, formation energy -3236 kJ/mol

---

Ho7Co6Sn23
Space group P-3m1 (No. 164), 36 atoms in the conventional cell
Cell: a = 9.585 Å, c = 9.772 Å
Ho ×1 at 0.0000 0.0000 0.5000
Ho ×6 at 0.5197 0.4803 0.1953
Co ×6 at 0.1691 0.8309 0.2998
Sn ×2 at 0.6667 0.3333 0.6790
Sn ×2 at 0.6667 0.3333 0.3831
Sn ×6 at 0.3474 0.3474 0.5000
Sn ×6 at 0.4394 0.2197 0.9574
Sn ×6 at 0.1174 0.8826 0.7764
Sn ×1 at 0.0000 0.0000 0.0000
Volume 777.5 Å³ per formula unit, formation energy -1728 kJ/mol
Same arrangement of atoms: Y7Co6Sn23

---

LiCoF3
Space group P3 (No. 143), 15 atoms in the conventional cell
Cell: a = 5.024 Å, c = 7.420 Å
Li ×1 at 0.0000 0.0000 0.3472
Li ×1 at 0.3333 0.6667 0.2615
Li ×1 at 0.0000 0.0000 0.6597
Co ×1 at 0.3333 0.6667 0.6754
Co ×1 at 0.6667 0.3333 0.3464
Co ×1 at 0.0000 0.0000 0.9962
F ×3 at 0.0319 0.7192 0.8156
F ×3 at 0.3144 0.3010 0.1918
F ×3 at 0.6616 0.6796 0.4881
Volume 54.1 Å³ per formula unit, formation energy -1245 kJ/mol